# Relaxed crystal structures (calculated, from a machine-learned potential, ±0.05 eV per atom)

MgTm2Cd
Space group Fm-3m (No. 225), 16 atoms in the conventional cell
Cell: a = 7.377 Å
Tm ×8 at 0.7500 0.2500 0.2500; neighbours 4 Cd at 3.19 Å, 4 Mg at 3.19 Å, 6 Tm at 3.69 Å
Mg ×4 at 0.0000 0.0000 0.0000; neighbours 8 Tm at 3.19 Å
Cd ×4 at 0.0000 0.0000 0.5000; neighbours 8 Tm at 3.19 Å
Volume 100.4 Å³ per formula unit, formation energy -0.85 eV per formula unit
Same arrangement of atoms: Gd2ZnIn, Pm2IrZn, Ho2ZnHg, Dy2ZnTl

---

Mg6VCd
Space group Amm2 (No. 38), 16 atoms in the conventional cell
Cell: a = 4.973 Å, b = 6.237 Å, c = 10.767 Å
Mg ×4 at 0.5000 0.2535 0.0839; neighbours 2 Cd at 3.07 Å, 8 Mg at 3.07–3.16 Å, 2 V at 3.11 Å
Mg ×2 at 0.5000 0.5000 0.8346; neighbours 10 Mg at 3.08–3.13 Å, 2 V at 3.12 Å
Mg ×4 at 0.0000 0.2417 0.9121; neighbours 2 Cd at 2.99–3.23 Å, 8 Mg at 3.02–3.22 Å, 2 V at 3.02 Å
Mg ×2 at 0.0000 0.5000 0.6665; neighbours 10 Mg at 3.08–3.13 Å, 2 Cd at 3.12 Å
V ×2 at 0.5000 0.5000 0.3350; neighbours 10 Mg at 3.02–3.12 Å, 2 Cd at 3.04 Å
Cd ×2 at 0.0000 0.5000 0.1719; neighbours 10 Mg at 2.99–3.23 Å, 2 V at 3.04 Å
Volume 167.0 Å³ per formula unit, formation energy 1.03 eV per formula unit

---

Mg14VCd
Space group P-6m2 (No. 187), 16 atoms in the conventional cell
Cell: a = 6.294 Å, c = 10.119 Å
Mg ×3 at 0.6679 0.8339 0.0000; neighbours 10 Mg at 3.10–3.16 Å, 2 V at 3.15 Å
Mg ×3 at 0.6658 0.8329 0.5000; neighbours 10 Mg at 3.12–3.16 Å, 2 Cd at 3.15 Å
Mg ×6 at 0.8294 0.1706 0.2464; neighbours 1 V at 3.06 Å, 10 Mg at 3.07–3.22 Å, 1 Cd at 3.12 Å
Mg ×2 at 0.3333 0.6667 0.2493; neighbours 12 Mg at 3.11–3.15 Å
V ×1 at 0.6667 0.3333 0.0000; neighbours 12 Mg at 3.06–3.15 Å
Cd ×1 at 0.6667 0.3333 0.5000; neighbours 12 Mg at 3.12–3.15 Å
Volume 347.2 Å³ per formula unit, formation energy 1.01 eV per formula unit
Same arrangement of atoms: LiMg14Co, Mg14TiSb, LiMg14Fe, BaMg14Zr